# Relaxed crystal structure (computed, from a machine-learned potential, ±0.03 eV per atom)

### Eu2YTaO6
Space group Fm-3m (No. 225), 40 atoms in the conventional cell
Cell: a = 8.302 Å
Eu ×8 at 0.7500 0.7500 0.7500
Y ×4 at 0.0000 0.0000 0.0000
Ta ×4 at 0.5000 0.5000 0.5000
O ×24 at 0.7372 0.0000 0.0000
Volume 143.1 Å³ per formula unit, formation energy -34.48 eV per formula unit